Crystal structures (calculated, ±0.03 eV per atom)

### Ba6CaI14
Space group P-1 (No. 2), 42 atoms in the conventional cell
Cell: a = 8.624 Å, b = 12.417 Å, c = 18.989 Å, α = 94.60 °, β = 92.59 °, γ = 108.48 °
Ba ×2 at 0.4952 0.3289 0.9007
Ba ×2 at 0.7605 0.3190 0.1594
Ba ×2 at 0.8911 0.6674 0.3648
Ba ×2 at 0.6829 0.6452 0.6195
Ba ×2 at 0.2385 0.0074 0.6902
Ba ×2 at 0.7478 0.0167 0.8122
Ca ×1 at 0.0000 0.0000 0.5000
Ca ×1 at 0.5000 0.0000 0.0000
I ×2 at 0.6094 0.2188 0.7455
I ×2 at 0.5508 0.1872 0.3007
I ×2 at 0.7082 0.4663 0.4726
I ×2 at 0.4490 0.5062 0.7558
I ×2 at 0.0553 0.4819 0.2902
I ×2 at 0.7491 0.5134 0.0365
I ×2 at 0.9270 0.8123 0.7688
I ×2 at 0.8742 0.7855 0.2013
I ×2 at 0.2039 0.7973 0.0334
I ×2 at 0.6345 0.8102 0.9372
I ×2 at 0.0675 0.7885 0.5511
I ×2 at 0.6600 0.8225 0.4468
I ×2 at 0.8538 0.0450 0.6343
I ×2 at 0.6660 0.0071 0.1376
Volume 958.6 Å³ per formula unit, formation energy −42.02 eV per formula unit

---

### BaCaI4
Space group Pbcm (No. 57), 24 atoms in the conventional cell
Cell: a = 7.817 Å, b = 11.015 Å, c = 11.476 Å
Ba ×4 at 0.9638 0.1643 0.2500
Ca ×4 at 0.5000 0.0000 0.0000
I ×4 at 0.6913 0.2500 0.0000
I ×4 at 0.6311 0.5454 0.2500
I ×8 at 0.8418 0.5989 0.5853
Volume 247.1 Å³ per formula unit, formation energy −11.48 eV per formula unit

---

### Ba3CaI8
Space group I4/mmm (No. 139), 24 atoms in the conventional cell
Cell: a = 8.072 Å, c = 16.126 Å
Ba ×4 at 0.0000 0.5000 0.2500
Ba ×2 at 0.5000 0.5000 0.0000
Ca ×2 at 0.5000 0.5000 0.5000
I ×16 at 0.7426 0.2574 0.3784
Volume 525.3 Å³ per formula unit, formation energy −23.76 eV per formula unit

---

### BaCaI4
Space group P2/m (No. 10), 6 atoms in the conventional cell
Cell: a = 6.851 Å, b = 4.721 Å, c = 8.347 Å, β = 90.78 °
Ba ×1 at 0.0000 0.5000 0.0000
Ca ×1 at 0.0000 0.0000 0.5000
I ×2 at 0.2675 0.0000 0.8083
I ×2 at 0.2495 0.5000 0.3561
Volume 269.9 Å³ per formula unit, formation energy −11.51 eV per formula unit

---

### Ba2CaI6
Space group P-31m (No. 162), 9 atoms in the conventional cell
Cell: a = 8.410 Å, c = 6.953 Å
Ba ×2 at 0.3333 0.6667 0.5000
Ca ×1 at 0.0000 0.0000 0.0000
I ×6 at 0.0000 0.6808 0.7653
Volume 425.9 Å³ per formula unit, formation energy −17.31 eV per formula unit

---

### Ba2CaI6
Space group Pbcn (No. 60), 36 atoms in the conventional cell
Cell: a = 7.450 Å, b = 27.699 Å, c = 8.346 Å
Ba ×4 at 0.5000 0.9500 0.2500
Ba ×4 at 0.5000 0.7166 0.7500
Ca ×4 at 0.5000 0.6170 0.2500
I ×8 at 0.7633 0.9618 0.5850
I ×8 at 0.7547 0.8053 0.5843
I ×8 at 0.7444 0.6313 0.5492
Volume 430.6 Å³ per formula unit, formation energy −17.51 eV per formula unit

---

Crystal structure (±3 kJ/mol per atom)

### BaCaInNbO6
Space group F-43m (No. 216), 40 atoms in the conventional cell
Cell: a = 8.159 Å
Ba ×4 at 0.0000 0.0000 0.0000
Ca ×4 at 0.0000 0.0000 0.5000
Nb ×4 at 0.7500 0.2500 0.7500
In ×4 at 0.2500 0.7500 0.2500
O ×24 at 0.4911 0.7500 0.7500
Volume 135.8 Å³ per formula unit, formation energy -2754 kJ/mol
Same arrangement of atoms: NiNdEuSbO6, NaSrLaWO6, KCeHfZrO6, KSrCeNbO6